# Crystal structures of K4BaTi6S20O (computed, ±20 kJ/mol)

A) P6_322, 675.9 Å³ per formula unit, energy above the lowest 3.7 kJ/mol; a = 9.294 Å, c = 18.071 Å
   K: 12 S at 3.18–3.66 Å
   Ba: 12 S at 3.30–3.36 Å
   Ti: 1 O at 2.29 Å, 6 S at 2.36–2.52 Å
   S: 0 to 1 S at 2.06 Å, 1 to 3 Ti at 2.36–2.52 Å, 2 to 3 K at 3.18–3.66 Å, 0 to 1 Ba at 3.30–3.36 Å
   O: 6 Ti at 2.29 Å
B) Fdd2, 677.1 Å³ per formula unit, energy above the lowest 0.0 kJ/mol; a = 11.065 Å, b = 15.265 Å, c = 32.072 Å
   K: 12 S at 3.18–3.64 Å
   Ba: 12 S at 3.26–3.44 Å
   Ti: 1 O at 2.27–2.30 Å, 6 S at 2.35–2.57 Å
   S: 1 to 3 Ti at 2.35–2.57 Å, 2 to 3 K at 3.18–3.64 Å, 0 to 1 Ba at 3.26–3.44 Å, 0 to 1 S at 2.06 Å
   O: 6 Ti at 2.27–2.30 Å